## Crystal structure (computed, ±0.03 eV per atom)

Sr2NiMoO6
Space group I4/m (No. 87), 20 atoms in the conventional cell
Cell: a = 5.508 Å, c = 7.902 Å
Sr ×4 at 0.5000 0.0000 0.2500; neighbours 12 O at 2.59–2.97 Å
Ni ×2 at 0.0000 0.0000 0.5000; neighbours 6 O at 2.03 Å
Mo ×2 at 0.0000 0.0000 0.0000; neighbours 6 O at 1.90 Å
O ×4 at 0.0000 0.0000 0.2417; neighbours 1 Mo at 1.91 Å, 1 Ni at 2.04 Å, 4 Sr at 2.75 Å
O ×8 at 0.2930 0.2235 0.5000; neighbours 1 Mo at 1.90 Å, 1 Ni at 2.03 Å, 4 Sr at 2.59–2.97 Å
Volume 119.9 Å³ per formula unit, formation energy -25.32 eV per formula unit


## Crystal structures

### TlCuAsO4
Space group C2/c (No. 15), 56 atoms in the conventional cell
Cell: a = 6.828 Å, b = 7.116 Å, c = 18.025 Å, β = 92.93 °
Tl ×8 at 0.4955 0.6999 0.0598; neighbours 4 O at 2.54–3.06 Å
Cu ×8 at 0.2488 0.9130 0.2495; neighbours 4 O at 1.91–1.95 Å
As ×8 at 0.4733 0.1633 0.1443; neighbours 4 O at 1.66–1.73 Å
O ×8 at 0.3007 0.1633 0.2111; neighbours 1 As at 1.73 Å, 2 Cu at 1.95 Å
O ×8 at 0.6352 0.8435 0.9399; neighbours 1 As at 1.66 Å, 2 Tl at 2.54–2.61 Å
O ×8 at 0.6038 0.9632 0.1595; neighbours 1 As at 1.69 Å, 1 Cu at 1.91 Å, 1 Tl at 2.67 Å
O ×8 at 0.6040 0.3621 0.1582; neighbours 1 As at 1.68 Å, 1 Cu at 1.91 Å, 1 Tl at 3.06 Å
Volume 109.3 Å³ per formula unit, formation energy -8.52 eV per formula unit

### Ca8ZnCo3Si8O28
Space group P-4 (No. 81), 48 atoms in the conventional cell
Cell: a = 11.038 Å, c = 4.984 Å
Ca ×4 at 0.7503 0.0818 0.5029; neighbours 8 O at 2.39–2.72 Å
Ca ×4 at 0.2500 0.5820 0.5019; neighbours 8 O at 2.39–2.72 Å
Zn ×1 at 0.0000 0.0000 0.0000; neighbours 4 O at 1.93 Å
Co ×1 at 0.5000 0.5000 0.0000; neighbours 4 O at 1.94 Å
Co ×2 at 0.5000 0.0000 0.0001; neighbours 4 O at 1.94 Å
Si ×4 at 0.7505 0.8905 0.9324; neighbours 4 O at 1.59–1.66 Å
Si ×4 at 0.2499 0.3904 0.9309; neighbours 4 O at 1.59–1.66 Å
O ×4 at 0.7502 0.2495 0.1857; neighbours 2 Si at 1.66 Å, 2 Ca at 2.43 Å
O ×4 at 0.8667 0.9479 0.7789; neighbours 1 Si at 1.62 Å, 1 Zn at 1.93 Å, 2 Ca at 2.39–2.66 Å
O ×4 at 0.3662 0.4472 0.7765; neighbours 1 Si at 1.62 Å, 1 Co at 1.94 Å, 2 Ca at 2.39–2.64 Å
O ×4 at 0.0522 0.6345 0.2221; neighbours 1 Si at 1.62 Å, 1 Co at 1.94 Å, 2 Ca at 2.39–2.66 Å
O ×4 at 0.5523 0.1340 0.2237; neighbours 1 Si at 1.62 Å, 1 Co at 1.94 Å, 2 Ca at 2.39–2.65 Å
O ×4 at 0.7500 0.8913 0.2521; neighbours 1 Si at 1.59 Å, 3 Ca at 2.45–2.72 Å
O ×4 at 0.2499 0.3919 0.2505; neighbours 1 Si at 1.59 Å, 3 Ca at 2.44–2.72 Å
Volume 607.3 Å³ per formula unit, formation energy -146.95 eV per formula unit